## Relaxed crystal structure (calculated, ±0.03 eV/atom)

MnNb2S4
Space group Pnma (No. 62), 28 atoms in the conventional cell
Cell: a = 8.791 Å, b = 3.396 Å, c = 16.844 Å
Mn ×4 at 0.8289 0.7500 0.7153; neighbours 5 S at 2.43–2.84 Å
Nb ×4 at 0.6213 0.7500 0.9717; neighbours 6 S at 2.47–2.60 Å, 2 Nb at 2.89 Å
Nb ×4 at 0.9940 0.7500 0.0747; neighbours 6 S at 2.49–2.52 Å
S ×4 at 0.8312 0.7500 0.8634; neighbours 1 Mn at 2.49 Å, 3 Nb at 2.52–2.60 Å
S ×4 at 0.8689 0.7500 0.2072; neighbours 2 Mn at 2.43 Å, 1 Nb at 2.49 Å
S ×4 at 0.5143 0.7500 0.1078; neighbours 3 Nb at 2.47 Å, 2 Mn at 2.84 Å
S ×4 at 0.6937 0.7500 0.5298; neighbours 5 Nb at 2.49–2.55 Å
Volume 125.7 Å³ per formula unit, formation energy -1.047 eV/atom